# Crystal structures of PBr (calculated, ±1.3 kJ/mol)

1) Cm, 47.5 Å³ per formula unit, relative energy 87.4 kJ/mol; a = 5.660 Å, b = 3.279 Å, c = 5.466 Å, β = 110.7 °
   P (0.426, 0.500, 0.040): 1 Br at 2.15 Å
   Br (0.570, 0.500, 0.460): 1 P at 2.15 Å
2) P-1, 60.2 Å³ per formula unit, relative energy 0.0 kJ/mol; a = 4.026 Å, b = 5.321 Å, c = 6.089 Å, α = 96.9 °, β = 108.2 °, γ = 99.1 °
   P (0.314, 0.473, 0.337): 1 P at 2.04 Å, 1 Br at 2.24 Å
   Br (0.425, 0.186, 0.774): 1 P at 2.24 Å


# Crystal structures of PCl3O (±3 kJ/mol)

a) Pmn2_1, 123.8 Å³ per formula unit, relative energy 7.6 kJ/mol; a = 8.273 Å, b = 5.068 Å, c = 5.907 Å
   P (0.500, 0.896, 0.854): 1 O at 1.45 Å, 3 Cl at 1.98 Å
   Cl (0.500, 0.735, 0.161): 1 P at 1.99 Å
   Cl (0.690, 0.736, 0.701): 1 P at 1.98 Å
   O (0.000, 0.818, 0.356): 1 P at 1.45 Å

b) Pnma, 117.6 Å³ per formula unit, relative energy 0.0 kJ/mol; a = 9.005 Å, b = 9.184 Å, c = 5.686 Å
   P (0.684, 0.750, 0.638): 1 O at 1.46 Å, 3 Cl at 1.98 Å
   Cl (0.851, 0.079, 0.342): 1 P at 1.98 Å
   Cl (0.516, 0.750, 0.413): 1 P at 1.98 Å
   O (0.829, 0.750, 0.525): 1 P at 1.46 Å